Relaxed crystal structures (computed, ±0.03 eV per atom)

BaV6O11
Space group Ama2 (No. 40), 72 atoms in the conventional cell
Cell: a = 13.203 Å, b = 10.037 Å, c = 5.814 Å
Ba ×4; neighbours 12 O at 2.78–2.92 Å
V ×4; neighbours 5 O at 1.84–2.16 Å
V ×8; neighbours 6 O at 1.94–2.03 Å, 1 V at 2.72 Å
V ×8; neighbours 6 O at 1.90–2.01 Å
V ×4; neighbours 6 O at 1.96–2.06 Å
O ×8; neighbours 4 V at 2.01–2.16 Å
O ×4; neighbours 3 V at 1.86–2.03 Å, 2 Ba at 2.90–2.91 Å
O ×4; neighbours 3 V at 1.86–2.02 Å, 2 Ba at 2.90–2.92 Å
O ×4; neighbours 3 V at 1.84–2.03 Å, 2 Ba at 2.90 Å
O ×8; neighbours 3 V at 1.90–1.99 Å, 1 Ba at 2.78 Å
O ×8; neighbours 3 V at 1.94 Å, 1 Ba at 2.78 Å
O ×8; neighbours 3 V at 1.93–1.97 Å, 1 Ba at 2.79 Å
Volume 192.6 Å³ per formula unit, formation energy -48.28 eV per formula unit

BaV8O21
Space group P1 (No. 1), 60 atoms in the conventional cell
Cell: a = 7.173 Å, b = 7.645 Å, c = 14.800 Å, α = 89.07 °, β = 89.78 °, γ = 76.59 °
Ba ×1; neighbours 9 O at 2.76–2.88 Å
Ba ×1; neighbours 9 O at 2.77–2.88 Å
V ×1; neighbours 6 O at 1.63–2.19 Å
V ×1; neighbours 6 O at 1.61–2.21 Å
V ×1; neighbours 5 O at 1.60–1.98 Å
V ×1; neighbours 5 O at 1.60–1.97 Å
V ×1; neighbours 6 O at 1.58–2.39 Å
V ×1; neighbours 6 O at 1.60–2.31 Å
V ×1; neighbours 6 O at 1.61–2.58 Å
V ×1; neighbours 6 O at 1.59–2.69 Å
V ×1; neighbours 6 O at 1.59–2.60 Å
V ×1; neighbours 6 O at 1.61–2.69 Å
V ×1; neighbours 6 O at 1.60–2.35 Å
V ×1; neighbours 6 O at 1.58–2.35 Å
V ×1; neighbours 5 O at 1.60–1.98 Å
V ×1; neighbours 5 O at 1.60–1.98 Å
V ×1; neighbours 6 O at 1.63–2.21 Å
V ×1; neighbours 6 O at 1.61–2.20 Å
O ×1; neighbours 2 V at 1.69–1.92 Å
O ×1; neighbours 2 V at 1.68–1.92 Å
O ×1; neighbours 2 V at 1.63–2.58 Å, 1 Ba at 2.82 Å
O ×1; neighbours 2 V at 1.61–2.69 Å, 1 Ba at 2.88 Å
O ×1; neighbours 1 V at 1.60 Å, 1 Ba at 2.79 Å
O ×1; neighbours 1 V at 1.60 Å, 1 Ba at 2.76 Å
O ×1; neighbours 1 V at 1.58 Å
O ×1; neighbours 1 V at 1.60 Å, 1 Ba at 2.86 Å
O ×1; neighbours 3 V at 1.82–2.07 Å
O ×1; neighbours 3 V at 1.84–2.04 Å
O ×1; neighbours 2 V at 1.73–1.95 Å, 1 Ba at 2.88 Å
O ×1; neighbours 2 V at 1.74–1.94 Å, 1 Ba at 2.83 Å
O ×1; neighbours 2 V at 1.68–2.00 Å
O ×1; neighbours 2 V at 1.71–2.03 Å, 1 Ba at 2.82 Å
O ×1; neighbours 4 V at 1.88–2.35 Å
O ×1; neighbours 4 V at 1.86–2.35 Å
O ×1; neighbours 3 V at 1.89–1.98 Å
O ×1; neighbours 3 V at 1.88–1.98 Å
O ×1; neighbours 1 V at 1.59 Å
O ×1; neighbours 1 V at 1.61 Å, 1 Ba at 2.76 Å
O ×1; neighbours 3 V at 1.76–2.17 Å
O ×1; neighbours 3 V at 1.82–1.99 Å
O ×1; neighbours 3 V at 1.81–2.00 Å
O ×1; neighbours 3 V at 1.78–2.16 Å
O ×1; neighbours 1 V at 1.59 Å
O ×1; neighbours 1 V at 1.61 Å, 1 Ba at 2.78 Å
O ×1; neighbours 3 V at 1.89–1.98 Å
O ×1; neighbours 3 V at 1.89–1.97 Å
O ×1; neighbours 4 V at 1.88–2.31 Å
O ×1; neighbours 4 V at 1.87–2.39 Å
O ×1; neighbours 2 V at 1.67–2.01 Å
O ×1; neighbours 2 V at 1.71–2.01 Å, 1 Ba at 2.81 Å
O ×1; neighbours 2 V at 1.74–1.94 Å, 1 Ba at 2.85 Å
O ×1; neighbours 2 V at 1.73–1.96 Å, 1 Ba at 2.83 Å
O ×1; neighbours 3 V at 1.84–2.03 Å
O ×1; neighbours 3 V at 1.81–2.08 Å
O ×1; neighbours 1 V at 1.58 Å
O ×1; neighbours 1 V at 1.60 Å, 1 Ba at 2.83 Å
O ×1; neighbours 1 V at 1.60 Å, 1 Ba at 2.78 Å
O ×1; neighbours 1 V at 1.60 Å, 1 Ba at 2.77 Å
O ×1; neighbours 2 V at 1.63–2.60 Å, 1 Ba at 2.82 Å
O ×1; neighbours 2 V at 1.61–2.69 Å, 1 Ba at 2.88 Å
Volume 394.6 Å³ per formula unit, formation energy -73.59 eV per formula unit

Ba2V3O8
Space group C2/m (No. 12), 26 atoms in the conventional cell
Cell: a = 19.736 Å, b = 3.930 Å, c = 4.002 Å, β = 91.70 °
Ba ×4; neighbours 12 O at 2.75–3.01 Å
V ×4; neighbours 6 O at 1.65–2.35 Å
V ×2; neighbours 6 O at 1.95–2.00 Å
O ×4; neighbours 2 V at 1.65–2.35 Å, 2 Ba at 2.76 Å
O ×4; neighbours 3 V at 1.96–2.00 Å, 2 Ba at 2.82–3.01 Å
O ×2; neighbours 2 V at 1.97 Å, 4 Ba at 2.76–2.80 Å
O ×4; neighbours 2 V at 1.95–1.97 Å, 4 Ba at 2.76–2.85 Å
O ×2; neighbours 2 V at 2.00 Å, 4 Ba at 2.75 Å
Volume 155.1 Å³ per formula unit, formation energy -36.93 eV per formula unit

Ba2V2O7
Space group P-1 (No. 2), 44 atoms in the conventional cell
Cell: a = 7.268 Å, b = 7.272 Å, c = 13.501 Å, α = 80.39 °, β = 87.48 °, γ = 89.62 °
Ba ×2; neighbours 10 O at 2.67–3.51 Å
Ba ×2; neighbours 9 O at 2.67–3.27 Å
Ba ×2; neighbours 10 O at 2.70–3.14 Å
Ba ×2; neighbours 9 O at 2.64–3.59 Å
V ×2; neighbours 4 O at 1.67–1.83 Å
V ×2; neighbours 4 O at 1.67–1.82 Å
V ×2; neighbours 4 O at 1.67–1.82 Å
V ×2; neighbours 4 O at 1.67–1.82 Å
O ×2; neighbours 1 V at 1.71 Å, 3 Ba at 2.78–2.79 Å
O ×2; neighbours 2 V at 1.82 Å, 1 Ba at 2.81 Å
O ×2; neighbours 1 V at 1.67 Å, 3 Ba at 2.79–3.27 Å
O ×2; neighbours 1 V at 1.70 Å, 3 Ba at 2.68–2.70 Å
O ×2; neighbours 1 V at 1.69 Å, 4 Ba at 2.87–3.59 Å
O ×2; neighbours 1 V at 1.67 Å, 2 Ba at 2.64–2.76 Å
O ×2; neighbours 1 V at 1.67 Å, 3 Ba at 2.90–2.96 Å
O ×2; neighbours 1 V at 1.69 Å, 3 Ba at 2.70–2.85 Å
O ×2; neighbours 1 V at 1.69 Å, 4 Ba at 2.73–3.51 Å
O ×2; neighbours 1 V at 1.68 Å, 3 Ba at 2.68–3.13 Å
O ×2; neighbours 1 V at 1.70 Å, 3 Ba at 2.74–2.86 Å
O ×2; neighbours 2 V at 1.82 Å, 1 Ba at 2.80 Å
O ×2; neighbours 1 V at 1.69 Å, 3 Ba at 2.69–2.82 Å
O ×2; neighbours 1 V at 1.67 Å, 2 Ba at 2.67 Å
Volume 175.7 Å³ per formula unit, formation energy -32.75 eV per formula unit

Ba3V4O13
Space group C2/c (No. 15), 80 atoms in the conventional cell
Cell: a = 15.990 Å, b = 8.882 Å, c = 10.120 Å, β = 113.87 °
Ba ×4; neighbours 11 O at 2.67–3.35 Å
Ba ×8; neighbours 10 O at 2.73–3.60 Å
V ×8; neighbours 4 O at 1.65–1.80 Å
V ×8; neighbours 4 O at 1.68–1.82 Å
O ×4; neighbours 2 V at 1.80 Å, 1 Ba at 2.85 Å
O ×8; neighbours 1 V at 1.69 Å, 3 Ba at 2.72–2.84 Å
O ×8; neighbours 1 V at 1.68 Å, 3 Ba at 2.73–3.35 Å
O ×8; neighbours 1 V at 1.68 Å, 3 Ba at 2.67–3.60 Å
O ×8; neighbours 2 V at 1.77–1.82 Å, 1 Ba at 3.14 Å
O ×8; neighbours 1 V at 1.65 Å, 3 Ba at 2.81–3.15 Å
O ×8; neighbours 1 V at 1.65 Å, 2 Ba at 2.74 Å
Volume 328.6 Å³ per formula unit, formation energy -57.21 eV per formula unit

BaV6O11
Space group C2/c (No. 15), 72 atoms in the conventional cell
Cell: a = 5.792 Å, b = 10.079 Å, c = 13.201 Å, β = 90.05 °
Ba ×4; neighbours 12 O at 2.78–2.92 Å
V ×4; neighbours 6 O at 1.96–2.06 Å
V ×4; neighbours 6 O at 1.93–2.01 Å
V ×4; neighbours 6 O at 1.90–2.01 Å
V ×4; neighbours 5 O at 1.84–2.16 Å
V ×8; neighbours 6 O at 1.95–2.03 Å, 1 V at 2.72 Å
O ×8; neighbours 3 V at 1.94 Å, 1 Ba at 2.79 Å
O ×8; neighbours 3 V at 1.90–2.00 Å, 1 Ba at 2.78 Å
O ×8; neighbours 3 V at 1.93–1.97 Å, 1 Ba at 2.78 Å
O ×8; neighbours 3 V at 1.86–2.03 Å, 2 Ba at 2.90–2.92 Å
O ×4; neighbours 3 V at 1.84–2.03 Å, 2 Ba at 2.90 Å
O ×8; neighbours 4 V at 2.01–2.16 Å
Volume 192.7 Å³ per formula unit, formation energy -48.28 eV per formula unit

BaVO3
Space group Pm-3m (No. 221), 5 atoms in the conventional cell
Cell: a = 3.915 Å
Ba ×1; neighbours 12 O at 2.77 Å
V ×1; neighbours 6 O at 1.96 Å
O ×3; neighbours 2 V at 1.96 Å, 4 Ba at 2.77 Å
Volume 60.0 Å³ per formula unit, formation energy -14.66 eV per formula unit

Ba2YV3O11
Space group P2_1/c (No. 14), 68 atoms in the conventional cell
Cell: a = 12.274 Å, b = 7.648 Å, c = 11.058 Å, β = 103.98 °
Ba ×4; neighbours 12 O at 2.69–3.40 Å
Ba ×4; neighbours 11 O at 2.75–3.08 Å
Y ×4; neighbours 8 O at 2.23–3.15 Å
V ×4; neighbours 4 O at 1.66–1.76 Å
V ×4; neighbours 4 O at 1.66–1.79 Å
V ×4; neighbours 4 O at 1.66–1.80 Å
O ×4; neighbours 1 V at 1.70 Å, 1 Y at 2.23 Å, 2 Ba at 2.92–3.40 Å
O ×4; neighbours 1 V at 1.71 Å, 1 Y at 2.23 Å, 2 Ba at 3.12–3.36 Å
O ×4; neighbours 2 V at 1.79 Å, 2 Ba at 3.01–3.08 Å
O ×4; neighbours 1 V at 1.66 Å, 3 Ba at 2.85–2.90 Å
O ×4; neighbours 1 V at 1.67 Å, 3 Ba at 2.75–2.84 Å
O ×4; neighbours 1 V at 1.74 Å, 2 Y at 2.36–2.44 Å, 1 Ba at 3.12 Å
O ×4; neighbours 1 V at 1.70 Å, 2 Y at 2.43–3.15 Å, 1 Ba at 2.69 Å
O ×4; neighbours 1 V at 1.66 Å, 2 Ba at 2.82–2.87 Å
O ×4; neighbours 1 V at 1.76 Å, 2 Y at 2.35–2.37 Å, 1 Ba at 3.21 Å
O ×4; neighbours 1 V at 1.66 Å, 3 Ba at 2.76–2.98 Å
O ×4; neighbours 1 V at 1.67 Å, 3 Ba at 2.71–2.88 Å
Volume 251.8 Å³ per formula unit, formation energy -52.02 eV per formula unit


Relaxed crystal structure (±3 kJ/mol per atom)

### BaYV4O7
Space group P6_3mc (No. 186), 26 atoms in the conventional cell
Cell: a = 6.251 Å, c = 10.486 Å
Ba ×2 at 0.3333 0.6667 0.9888
Y ×2 at 0.3333 0.6667 0.4000
V ×6 at 0.2046 0.4091 0.6764
V ×2 at 0.0000 0.0000 0.9133
O ×6 at 0.1521 0.3041 0.5046
O ×2 at 0.0000 0.0000 0.2396
O ×6 at 0.4922 0.9845 0.7830
Volume 177.4 Å³ per formula unit, formation energy -3168 kJ/mol